# Relaxed crystal structures (calculated, machine-learned potential, ±0.05 eV/atom)

### Li3NiCPO7
Space group P1 (No. 1), 52 atoms in the conventional cell
Cell: a = 4.868 Å, b = 8.252 Å, c = 12.688 Å, α = 92.75 °, β = 91.65 °, γ = 94.15 °
Li ×1 at 0.2257 0.1051 0.1214; neighbours 4 O at 1.91–2.14 Å
Li ×1 at 0.2333 0.0966 0.6407; neighbours 4 O at 1.90–2.40 Å
Li ×1 at 0.7399 0.2640 0.5091; neighbours 5 O at 1.99–2.42 Å
Li ×1 at 0.6693 0.2534 0.2515; neighbours 4 O at 1.95–2.10 Å
Li ×1 at 0.7764 0.2918 0.7272; neighbours 4 O at 1.97–2.10 Å
Li ×1 at 0.2182 0.3661 0.8704; neighbours 5 O at 1.94–2.24 Å
Li ×1 at 0.2637 0.7407 0.9884; neighbours 4 O at 1.96–2.06 Å
Li ×1 at 0.2510 0.7086 0.2784; neighbours 4 O at 1.92–2.25 Å
Li ×1 at 0.2659 0.7257 0.5019; neighbours 5 O at 2.01–2.17 Å
Li ×1 at 0.2326 0.7168 0.7721; neighbours 4 O at 2.02–2.06 Å
Li ×1 at 0.7855 0.8981 0.3730; neighbours 4 O at 1.92–2.23 Å
Li ×1 at 0.7424 0.8933 0.8654; neighbours 4 O at 1.85–2.32 Å
Ni ×1 at 0.7558 0.2570 0.9858; neighbours 6 O at 1.95–2.30 Å
Ni ×1 at 0.2103 0.3323 0.3747; neighbours 6 O at 1.98–2.18 Å
Ni ×1 at 0.8056 0.6654 0.1220; neighbours 6 O at 1.98–2.22 Å
Ni ×1 at 0.7960 0.6629 0.6232; neighbours 6 O at 2.01–2.22 Å
P ×1 at 0.2939 0.4166 0.1250; neighbours 4 O at 1.52–1.55 Å
P ×1 at 0.2763 0.4122 0.6240; neighbours 4 O at 1.53–1.55 Å
P ×1 at 0.7248 0.5835 0.3725; neighbours 4 O at 1.52–1.54 Å
P ×1 at 0.7219 0.5857 0.8758; neighbours 4 O at 1.53–1.55 Å
C ×1 at 0.3116 0.0376 0.3774; neighbours 3 O at 1.28–1.30 Å
C ×1 at 0.2540 0.0508 0.8880; neighbours 3 O at 1.28 Å
C ×1 at 0.7024 0.9581 0.6245; neighbours 3 O at 1.28 Å
C ×1 at 0.7078 0.9583 0.1142; neighbours 3 O at 1.27–1.30 Å
O ×1 at 0.9944 0.0702 0.8928; neighbours 1 C at 1.29 Å, 1 Li at 1.85 Å, 1 Ni at 2.30 Å
O ×1 at 0.0630 0.0754 0.3660; neighbours 1 C at 1.28 Å, 1 Li at 1.92 Å, 1 Ni at 2.18 Å
O ×1 at 0.6407 0.1078 0.1106; neighbours 1 C at 1.30 Å, 2 Li at 2.03–2.10 Å, 1 Ni at 2.12 Å
O ×1 at 0.6352 0.1055 0.6269; neighbours 1 C at 1.28 Å, 3 Li at 1.97–2.08 Å
O ×1 at 0.5034 0.1552 0.3861; neighbours 1 C at 1.30 Å, 2 Li at 2.04–2.08 Å, 1 Ni at 2.12 Å
O ×1 at 0.4286 0.1742 0.8938; neighbours 1 C at 1.28 Å, 1 Li at 1.98 Å, 1 Ni at 2.01 Å
O ×1 at 0.1454 0.3132 0.5270; neighbours 1 P at 1.54 Å, 1 Ni at 1.98 Å, 2 Li at 1.99–2.40 Å
O ×1 at 0.1321 0.3151 0.0382; neighbours 1 P at 1.52 Å, 1 Ni at 1.95 Å, 2 Li at 2.14–2.24 Å
O ×1 at 0.2878 0.3081 0.2210; neighbours 1 P at 1.55 Å, 2 Li at 1.97–2.05 Å, 1 Ni at 2.00 Å
O ×1 at 0.1948 0.3091 0.7165; neighbours 1 P at 1.53 Å, 3 Li at 1.98–2.04 Å
O ×1 at 0.8359 0.4168 0.3544; neighbours 1 P at 1.52 Å, 2 Li at 1.95–2.42 Å, 1 Ni at 2.01 Å
O ×1 at 0.8174 0.4127 0.8654; neighbours 1 P at 1.53 Å, 2 Li at 1.97–2.02 Å, 1 Ni at 2.06 Å
O ×1 at 0.5943 0.4328 0.6149; neighbours 1 P at 1.55 Å, 2 Li at 2.07–2.10 Å, 1 Ni at 2.07 Å
O ×1 at 0.5983 0.4401 0.0921; neighbours 1 P at 1.55 Å, 2 Ni at 2.06–2.17 Å
O ×1 at 0.4107 0.5607 0.3867; neighbours 1 P at 1.54 Å, 2 Li at 2.05–2.12 Å, 1 Ni at 2.06 Å
O ×1 at 0.4089 0.5812 0.8834; neighbours 1 P at 1.53 Å, 3 Li at 1.94–2.05 Å
O ×1 at 0.1827 0.5812 0.1485; neighbours 1 P at 1.52 Å, 1 Li at 1.92 Å, 1 Ni at 2.03 Å
O ×1 at 0.1751 0.5830 0.6345; neighbours 1 P at 1.53 Å, 1 Ni at 2.01 Å, 2 Li at 2.02–2.14 Å
O ×1 at 0.8606 0.6834 0.4678; neighbours 1 P at 1.53 Å, 2 Li at 2.01–2.23 Å, 1 Ni at 2.02 Å
O ×1 at 0.7878 0.6940 0.2803; neighbours 1 P at 1.54 Å, 2 Li at 2.01–2.25 Å, 1 Ni at 2.02 Å
O ×1 at 0.8106 0.6871 0.7816; neighbours 1 P at 1.55 Å, 1 Ni at 2.01 Å, 2 Li at 2.02–2.06 Å
O ×1 at 0.8670 0.6854 0.9693; neighbours 1 P at 1.54 Å, 2 Li at 1.96–2.32 Å, 1 Ni at 1.98 Å
O ×1 at 0.5205 0.8416 0.1047; neighbours 1 C at 1.28 Å, 1 Li at 2.01 Å, 1 Ni at 2.10 Å
O ×1 at 0.5155 0.8395 0.6151; neighbours 1 C at 1.29 Å, 1 Li at 2.01 Å, 1 Ni at 2.07 Å
O ×1 at 0.3753 0.8904 0.3791; neighbours 1 C at 1.28 Å, 3 Li at 1.97–2.17 Å
O ×1 at 0.3394 0.9070 0.8744; neighbours 1 C at 1.29 Å, 3 Li at 1.98–2.06 Å
O ×1 at 0.9571 0.9258 0.1297; neighbours 1 C at 1.27 Å, 1 Li at 1.91 Å, 1 Ni at 2.22 Å
O ×1 at 0.9536 0.9226 0.6327; neighbours 1 C at 1.28 Å, 1 Li at 1.90 Å, 1 Ni at 2.22 Å
Volume 126.9 Å³ per formula unit, formation energy -2.186 eV/atom

---

### CoPd2Se2
Space group Ibam (No. 72), 20 atoms in the conventional cell
Cell: a = 5.977 Å, b = 10.445 Å, c = 4.991 Å
Co ×4 at 0.5000 0.5000 0.7500; neighbours 4 Se at 2.33 Å, 2 Co at 2.50 Å
Pd ×8 at 0.8763 0.3881 0.0000; neighbours 5 Se at 2.48–2.84 Å
Se ×8 at 0.7870 0.1435 0.0000; neighbours 2 Co at 2.33 Å, 5 Pd at 2.48–2.84 Å
Volume 77.9 Å³ per formula unit, formation energy -0.340 eV/atom

---

### Sr2YV2O7
Space group P2 (No. 3), 24 atoms in the conventional cell
Cell: a = 5.221 Å, b = 5.220 Å, c = 12.854 Å, β = 101.69 °
Sr ×2 at 0.8095 0.9991 0.1206; neighbours 6 O at 2.42–2.81 Å
Sr ×2 at 0.6869 0.4987 0.8742; neighbours 6 O at 2.40–2.78 Å
Y ×1 at 0.5000 0.4991 0.5000; neighbours 8 O at 2.31–2.33 Å
Y ×1 at 0.0000 0.0001 0.5000; neighbours 8 O at 2.31–2.33 Å
V ×2 at 0.4174 0.9993 0.3345; neighbours 5 O at 1.80–2.05 Å
V ×2 at 0.0817 0.4999 0.6643; neighbours 5 O at 1.69–1.96 Å
O ×1 at 0.5000 0.7373 0.0000; neighbours 4 Sr at 2.40–2.42 Å
O ×1 at 0.0000 0.2607 0.0000; neighbours 4 Sr at 2.40–2.42 Å
O ×2 at 0.7058 0.2603 0.3900; neighbours 2 V at 1.90–2.05 Å, 2 Y at 2.31 Å
O ×2 at 0.8142 0.7400 0.6097; neighbours 2 V at 1.90–2.04 Å, 2 Y at 2.31 Å
O ×2 at 0.3072 0.7504 0.6131; neighbours 2 V at 1.95 Å, 2 Y at 2.33 Å
O ×2 at 0.1948 0.2490 0.3869; neighbours 2 V at 1.95 Å, 2 Y at 2.33 Å
O ×2 at 0.8520 0.5010 0.2013; neighbours 1 V at 1.69 Å, 4 Sr at 2.77–2.81 Å
O ×2 at 0.6485 0.0042 0.8086; neighbours 1 V at 1.80 Å, 4 Sr at 2.71–2.79 Å
Volume 171.5 Å³ per formula unit, formation energy -2.979 eV/atom

---

### MgSi
Space group Cmcm (No. 63), 24 atoms in the conventional cell
Cell: a = 3.735 Å, b = 29.467 Å, c = 4.000 Å
Mg ×4 at 0.0000 0.8827 0.7500; neighbours 7 Si at 2.73–2.99 Å, 6 Mg at 3.41 Å
Mg ×4 at 0.0000 0.5481 0.7500; neighbours 7 Si at 2.71–2.85 Å, 6 Mg at 3.41–3.47 Å
Mg ×4 at 0.0000 0.7148 0.2500; neighbours 7 Si at 2.73–2.97 Å, 6 Mg at 3.43 Å
Si ×4 at 0.5000 0.8598 0.2500; neighbours 2 Si at 2.42 Å, 7 Mg at 2.71–2.97 Å
Si ×4 at 0.5000 0.5248 0.2500; neighbours 2 Si at 2.48 Å, 7 Mg at 2.73–2.85 Å
Si ×4 at 0.5000 0.6927 0.7500; neighbours 2 Si at 2.42 Å, 7 Mg at 2.73–2.99 Å
Volume 36.7 Å³ per formula unit, formation energy 0.007 eV/atom